Relaxed crystal structures (calculated, ±5 kJ/mol per atom)

### SnCl3O4
Space group P2_1/c (No. 14), 32 atoms in the conventional cell
Cell: a = 8.956 Å, b = 6.245 Å, c = 14.908 Å, β = 125.46 °
Sn ×4 at 0.1919 0.4644 0.0022; neighbours 3 O at 2.09–2.21 Å, 3 Cl at 2.31–2.41 Å
Cl ×4 at 0.4021 0.6271 0.1691; neighbours 1 Sn at 2.31 Å
Cl ×4 at 0.3272 0.1158 0.0267; neighbours 1 Sn at 2.41 Å
Cl ×4 at 0.2480 0.6054 0.8803; neighbours 1 Sn at 2.32 Å
O ×4 at 0.0339 0.3368 0.0541; neighbours 2 Sn at 2.09–2.12 Å
O ×4 at 0.0221 0.2095 0.8827; neighbours 1 Sn at 2.21 Å
O ×4 at 0.1602 0.2423 0.1938; neighbours 1 O at 1.19 Å
O ×4 at 0.2022 0.3785 0.2602; neighbours 1 O at 1.19 Å
Volume 169.8 Å³ per formula unit, formation energy -180 kJ/mol

### Ba5C2N6
Space group C2/c (No. 15), 52 atoms in the conventional cell
Cell: a = 9.555 Å, b = 7.124 Å, c = 13.883 Å, β = 91.35 °
Ba ×8 at 0.5316 0.2384 0.9969; neighbours 8 N at 2.71–3.31 Å
Ba ×8 at 0.1722 0.8925 0.6829; neighbours 6 N at 2.61–3.43 Å
Ba ×4 at 0.5000 0.8251 0.7500; neighbours 4 N at 2.50–2.68 Å
C ×8 at 0.7774 0.0226 0.5908; neighbours 3 N at 1.36–1.41 Å
N ×8 at 0.9075 0.0401 0.6393; neighbours 1 C at 1.40 Å, 6 Ba at 2.68–3.43 Å
N ×8 at 0.6568 0.0160 0.6467; neighbours 1 C at 1.41 Å, 5 Ba at 2.50–3.09 Å
N ×8 at 0.2309 0.9907 0.5070; neighbours 1 C at 1.36 Å, 5 Ba at 2.61–3.31 Å
Volume 236.2 Å³ per formula unit, formation energy -731 kJ/mol

Relaxed crystal structures (±0.07 eV per atom)

### LiCNS
Space group Pnma (No. 62), 16 atoms in the conventional cell
Cell: a = 12.129 Å, b = 3.663 Å, c = 5.263 Å
Li ×4 at 0.9005 0.2500 0.9493; neighbours 3 N at 2.05–2.34 Å, 3 S at 2.65–2.78 Å
C ×4 at 0.6096 0.2500 0.8935; neighbours 1 N at 1.18 Å, 1 S at 1.64 Å
S ×4 at 0.6875 0.2500 0.1471; neighbours 1 C at 1.64 Å, 3 Li at 2.65–2.78 Å
N ×4 at 0.5553 0.2500 0.7079; neighbours 1 C at 1.18 Å, 3 Li at 2.05–2.34 Å
Volume 58.5 Å³ per formula unit, formation energy -1.77 eV per formula unit

### Li4Ni3Sn2V3O16
Space group P1 (No. 1), 28 atoms in the conventional cell
Cell: a = 5.853 Å, b = 5.853 Å, c = 9.607 Å, α = 89.77 °, β = 89.58 °, γ = 60.27 °
Li ×1 at 0.3179 0.3327 0.8927; neighbours 4 O at 1.86–2.04 Å
Li ×1 at 0.0137 0.0068 0.9877; neighbours 4 O at 1.79–2.01 Å
Li ×1 at 0.0279 0.9836 0.4967; neighbours 4 O at 1.84–1.91 Å
Li ×1 at 0.6245 0.6915 0.4040; neighbours 4 O at 1.91–2.02 Å
V ×1 at 0.1867 0.6661 0.2035; neighbours 6 O at 1.82–2.20 Å, 1 V at 2.82 Å
V ×1 at 0.1380 0.2126 0.2313; neighbours 6 O at 1.70–2.32 Å, 1 V at 2.82 Å
V ×1 at 0.3580 0.8113 0.7272; neighbours 6 O at 1.79–2.09 Å
Ni ×1 at 0.6534 0.1699 0.2099; neighbours 6 O at 2.03–2.11 Å
Ni ×1 at 0.8362 0.8224 0.7105; neighbours 6 O at 2.01–2.12 Å
Ni ×1 at 0.8402 0.3346 0.7098; neighbours 6 O at 2.01–2.14 Å
Sn ×1 at 0.3628 0.3163 0.5091; neighbours 6 O at 1.93–2.55 Å
Sn ×1 at 0.6885 0.6589 0.9887; neighbours 6 O at 1.99–2.17 Å
O ×1 at 0.1820 0.6653 0.6004; neighbours 1 Li at 1.90 Å, 1 Sn at 1.98 Å, 1 V at 2.04 Å, 1 Ni at 2.05 Å
O ×1 at 0.9960 0.4912 0.3290; neighbours 2 V at 1.70–2.20 Å, 1 Li at 2.02 Å, 1 Sn at 2.55 Å
O ×1 at 0.3010 0.3383 0.1053; neighbours 2 V at 1.89–1.94 Å, 1 Li at 2.04 Å, 1 Ni at 2.06 Å
O ×1 at 0.0138 0.0076 0.3037; neighbours 2 V at 1.82–1.99 Å, 1 Li at 1.86 Å, 1 Ni at 2.05 Å
O ×1 at 0.0340 0.9797 0.8017; neighbours 1 V at 1.79 Å, 1 Li at 1.79 Å, 2 Ni at 2.01 Å
O ×1 at 0.1833 0.1471 0.6009; neighbours 1 Li at 1.91 Å, 1 Sn at 1.97 Å, 1 Ni at 2.03 Å, 1 V at 2.09 Å
O ×1 at 0.4380 0.5055 0.3357; neighbours 1 V at 1.82 Å, 1 Li at 2.00 Å, 1 Ni at 2.11 Å, 1 Sn at 2.16 Å
O ×1 at 0.4461 0.0541 0.3363; neighbours 1 V at 1.87 Å, 1 Li at 1.95 Å, 1 Ni at 2.05 Å, 1 Sn at 2.15 Å
O ×1 at 0.3416 0.8269 0.1029; neighbours 2 V at 1.86–2.32 Å, 1 Li at 2.01 Å, 1 Sn at 2.07 Å
O ×1 at 0.7098 0.1438 0.5890; neighbours 1 Li at 1.84 Å, 1 Sn at 1.93 Å, 2 Ni at 2.01 Å
O ×1 at 0.5013 0.9648 0.8427; neighbours 1 V at 1.87 Å, 1 Li at 1.93 Å, 1 Sn at 2.10 Å, 1 Ni at 2.12 Å
O ×1 at 0.4989 0.5272 0.8410; neighbours 1 V at 1.81 Å, 1 Li at 1.96 Å, 1 Ni at 2.14 Å, 1 Sn at 2.17 Å
O ×1 at 0.6256 0.6846 0.6023; neighbours 1 V at 1.81 Å, 1 Li at 1.91 Å, 2 Ni at 2.06 Å
O ×1 at 0.8629 0.8263 0.1038; neighbours 1 V at 1.91 Å, 1 Li at 2.01 Å, 1 Ni at 2.03 Å, 1 Sn at 2.06 Å
O ×1 at 0.9655 0.5146 0.8418; neighbours 1 Li at 1.86 Å, 1 Sn at 1.99 Å, 2 Ni at 2.01 Å
O ×1 at 0.8522 0.3166 0.1005; neighbours 1 Li at 1.91 Å, 1 V at 1.94 Å, 1 Ni at 2.04 Å, 1 Sn at 2.04 Å
Volume 285.8 Å³ per formula unit, formation energy -56.91 eV per formula unit

### Na6Ti4Ta4Si9S3O48
Space group P1 (No. 1), 222 atoms in the conventional cell
Cell: a = 8.735 Å, b = 15.132 Å, c = 21.967 Å, α = 90.24 °, β = 90.01 °, γ = 90.05 °
Na: neighbours 6 to 8 O at 2.24–3.04 Å
Ta: neighbours 6 O at 1.84–2.27 Å
Ti: neighbours 6 O at 1.74–2.40 Å
Si: neighbours 4 O at 1.58–1.67 Å
S: neighbours 4 O at 1.43–1.51 Å
O: neighbours 0 to 1 Si at 1.58–1.67 Å, 0 to 1 Ta at 1.84–2.27 Å, 0 to 1 S at 1.43–1.51 Å, 0 to 2 Na at 2.24–3.04 Å, 0 to 1 Ti at 1.74–2.40 Å
Volume 967.8 Å³ per formula unit, formation energy -206.16 eV per formula unit

### ThC2
Space group C2/c (No. 15), 12 atoms in the conventional cell
Cell: a = 6.685 Å, b = 4.192 Å, c = 6.738 Å, β = 103.50 °
Th ×4 at 0.0000 0.7992 0.7500; neighbours 10 C at 2.44–2.90 Å, 12 Th at 3.77–4.20 Å
C ×8 at 0.8013 0.3686 0.5537; neighbours 1 C at 1.32 Å, 5 Th at 2.44–2.90 Å
Volume 45.9 Å³ per formula unit, formation energy -1.08 eV per formula unit

### RbHS2O7
Space group P2_1/c (No. 14), 44 atoms in the conventional cell
Cell: a = 7.225 Å, b = 10.688 Å, c = 8.486 Å, β = 106.33 °
Rb ×4 at 0.1575 0.2994 0.0343; neighbours 10 O at 2.81–3.48 Å
H ×4 at 0.3940 0.5506 0.7129; neighbours 1 O at 1.01 Å
S ×4 at 0.5860 0.4018 0.8258; neighbours 4 O at 1.42–1.58 Å
S ×4 at 0.8211 0.4428 0.6105; neighbours 4 O at 1.43–1.69 Å
O ×4 at 0.5077 0.5360 0.8120; neighbours 1 H at 1.01 Å, 1 S at 1.53 Å, 1 Rb at 2.98 Å
O ×4 at 0.4393 0.3138 0.8272; neighbours 1 S at 1.42 Å, 2 Rb at 2.99–3.04 Å
O ×4 at 0.6280 0.3782 0.6552; neighbours 2 S at 1.58–1.69 Å
O ×4 at 0.9827 0.3750 0.7095; neighbours 1 S at 1.43 Å, 2 Rb at 2.81–2.89 Å
O ×4 at 0.8104 0.5727 0.6481; neighbours 1 S at 1.43 Å, 2 Rb at 2.92–2.97 Å
O ×4 at 0.7751 0.4121 0.4383; neighbours 1 S at 1.44 Å, 1 Rb at 3.48 Å
O ×4 at 0.7609 0.4042 0.9545; neighbours 1 S at 1.42 Å, 2 Rb at 2.97–3.22 Å
Volume 157.2 Å³ per formula unit, formation energy -17.72 eV per formula unit

### Na6GaTa3Si6O24
Space group P1 (No. 1), 40 atoms in the conventional cell
Cell: a = 8.866 Å, b = 8.869 Å, c = 8.894 Å, α = 119.49 °, β = 90.45 °, γ = 119.87 °
Na ×1 at 0.4961 0.9979 0.9996; neighbours 6 O at 2.37–2.56 Å
Na ×1 at 0.9887 0.9943 0.4801; neighbours 6 O at 2.33–2.70 Å
Na ×1 at 0.7525 0.1584 0.7789; neighbours 7 O at 2.34–2.92 Å
Na ×1 at 0.2356 0.8561 0.2303; neighbours 7 O at 2.28–2.84 Å
Na ×1 at 0.6173 0.4923 0.2322; neighbours 8 O at 2.27–2.99 Å
Na ×1 at 0.4077 0.5212 0.7687; neighbours 8 O at 2.34–2.88 Å
Ta ×1 at 0.3511 0.7030 0.5624; neighbours 6 O at 1.88–2.04 Å
Ta ×1 at 0.1436 0.2872 0.9336; neighbours 6 O at 1.90–2.05 Å
Ta ×1 at 0.6506 0.2962 0.4357; neighbours 6 O at 1.88–2.05 Å
Ga ×1 at 0.8546 0.7095 0.0626; neighbours 6 O at 1.90–2.10 Å
Si ×1 at 0.7535 0.7845 0.7474; neighbours 4 O at 1.58–1.64 Å
Si ×1 at 0.2438 0.2080 0.2590; neighbours 4 O at 1.58–1.64 Å
Si ×1 at 0.0479 0.5164 0.7652; neighbours 4 O at 1.58–1.65 Å
Si ×1 at 0.4679 0.2173 0.7581; neighbours 4 O at 1.60–1.64 Å
Si ×1 at 0.9512 0.4915 0.2417; neighbours 4 O at 1.59–1.63 Å
Si ×1 at 0.5421 0.7884 0.2432; neighbours 4 O at 1.58–1.64 Å
O ×1 at 0.4264 0.9995 0.7209; neighbours 1 Si at 1.62 Å, 1 Ta at 1.98 Å, 2 Na at 2.41–2.56 Å
O ×1 at 0.0521 0.3273 0.7530; neighbours 1 Si at 1.65 Å, 1 Ta at 2.05 Å, 3 Na at 2.40–2.70 Å
O ×1 at 0.5620 0.9936 0.2718; neighbours 1 Si at 1.62 Å, 1 Ta at 1.99 Å, 2 Na at 2.45–2.51 Å
O ×1 at 0.9475 0.6746 0.2537; neighbours 1 Si at 1.59 Å, 1 Ga at 2.10 Å, 3 Na at 2.32–2.49 Å
O ×1 at 0.7042 0.5769 0.5487; neighbours 1 Si at 1.64 Å, 1 Ta at 1.95 Å, 1 Na at 2.53 Å
O ×1 at 0.7544 0.7426 0.9009; neighbours 1 Si at 1.58 Å, 1 Ga at 1.90 Å, 1 Na at 2.52 Å
O ×1 at 0.3053 0.4259 0.4528; neighbours 1 Si at 1.63 Å, 1 Ta at 1.95 Å, 1 Na at 2.51 Å
O ×1 at 0.2286 0.2516 0.1018; neighbours 1 Si at 1.64 Å, 1 Ta at 1.90 Å, 1 Na at 2.82 Å
O ×1 at 0.2412 0.6635 0.7473; neighbours 1 Si at 1.63 Å, 1 Ta at 2.01 Å, 2 Na at 2.37–2.43 Å
O ×1 at 0.2879 0.2220 0.7741; neighbours 1 Si at 1.62 Å, 1 Ta at 1.99 Å, 2 Na at 2.34–2.70 Å
O ×1 at 0.7602 0.3274 0.2492; neighbours 1 Si at 1.62 Å, 1 Ta at 2.00 Å, 2 Na at 2.38–2.41 Å
O ×1 at 0.7161 0.7806 0.2293; neighbours 1 Si at 1.58 Å, 1 Ga at 2.00 Å, 2 Na at 2.27–2.37 Å
O ×1 at 0.8693 0.3875 0.5872; neighbours 1 Si at 1.64 Å, 1 Ta at 1.88 Å
O ×1 at 0.6490 0.4035 0.9356; neighbours 1 Si at 1.60 Å, 1 Ga at 2.00 Å, 2 Na at 2.42–2.56 Å
O ×1 at 0.1272 0.6000 0.4107; neighbours 1 Si at 1.63 Å, 1 Ta at 1.88 Å
O ×1 at 0.3547 0.5884 0.0638; neighbours 1 Si at 1.64 Å, 1 Ta at 1.98 Å, 2 Na at 2.49–2.83 Å
O ×1 at 0.0225 0.6531 0.9477; neighbours 1 Si at 1.58 Å, 1 Ga at 1.94 Å, 1 Na at 2.28 Å
O ×1 at 0.5006 0.2240 0.5796; neighbours 1 Si at 1.64 Å, 1 Ta at 1.95 Å, 2 Na at 2.84–2.88 Å
O ×1 at 0.9828 0.3526 0.0570; neighbours 1 Si at 1.63 Å, 1 Ta at 1.95 Å, 1 Na at 2.34 Å
O ×1 at 0.4932 0.7759 0.4160; neighbours 1 Si at 1.64 Å, 1 Ta at 1.94 Å, 2 Na at 2.92–2.99 Å
O ×1 at 0.5892 0.8199 0.7392; neighbours 1 Si at 1.64 Å, 1 Ta at 2.04 Å, 3 Na at 2.42–2.50 Å
O ×1 at 0.9349 0.9897 0.7701; neighbours 1 Si at 1.63 Å, 1 Ta at 1.95 Å, 2 Na at 2.64–2.68 Å
O ×1 at 0.4184 0.1891 0.2550; neighbours 1 Si at 1.64 Å, 1 Ta at 2.05 Å, 3 Na at 2.43–2.49 Å
O ×1 at 0.0681 0.0083 0.2358; neighbours 1 Si at 1.58 Å, 1 Ga at 1.98 Å, 2 Na at 2.33–2.44 Å
Volume 497.4 Å³ per formula unit, formation energy -115.44 eV per formula unit